Mixtures of solids and their lowest-energy products at 0 K (calculated)

In2Se3 + 2 BaSe → Ba2In2Se5
Formation energies (kJ/mol): In2Se3 -318.0; BaSe -462.1; Ba2In2Se5 -1310.5.
ΔE = 1×(-1310.5) − 1×(-318.0) − 2×(-462.1) ≈ -68 ± 30 kJ/mol

Al2S3 + Fe: no products of lower energy found


3 MoS2 + 4 Tb → 3 Mo + 2 Tb2S3   -1478 ± 40 kJ/mol
BaI2 + Pr: no products of lower energy found
TcS2 + RuS2: no products of lower energy found


In2O3 + 2 Lu → 2 In + Lu2O3   -236 ± 3 kcal/mol
3 PtI2 + 2 Pm → 3 Pt + 2 PmI3   -263 ± 5 kcal/mol
PdS + Ag2S: no products of lower energy found